GAlSi, G = La, Ce, Nd, Sm, Gd, Dy and Er, space group I4_1md (No. 109) (calculated, ±1.2 kcal/mol per atom)

compound: LaAlSi, CeAlSi, NdAlSi, SmAlSi, GdAlSi, DyAlSi, ErAlSi
a (Å): 4.296, 4.241, 4.191, 4.151, 4.115, 4.073, 4.041
c (Å): 14.606, 14.547, 14.478, 14.429, 14.403, 14.405, 14.389
volume per formula unit (Å³): 67.4, 65.4, 63.6, 62.1, 61.0, 59.7, 58.7
shortest distance from G (Å): 3.25, 3.22, 3.19, 3.17, 3.14, 3.11, 3.08
formation energy from the elements (kcal/mol): -52, -51, -51, -49, -47, -45, -43